Crystal structures of MgCu2Mn4O8 (computed, machine-learned potential, ±2 kcal/mol)

1) P-1, 159.4 Å³ per formula unit, energy above the lowest 22.5 kcal/mol; a = 5.688 Å, b = 5.713 Å, c = 6.000 Å, α = 118.0 °, β = 108.4 °, γ = 92.1 °
   Mg: 6 O at 2.04–2.14 Å
   Mn: 5 to 6 O at 1.89–2.32 Å
   Cu: 4 to 6 O at 1.93–2.39 Å
   O: 2 to 4 Mn at 1.89–2.32 Å, 1 to 2 Cu at 1.93–2.39 Å, 0 to 1 Mg at 2.04–2.14 Å
2) P1, 166.2 Å³ per formula unit, energy above the lowest 33.2 kcal/mol; a = 5.714 Å, b = 5.846 Å, c = 6.268 Å, α = 63.0 °, β = 65.7 °, γ = 89.0 °
   Mg: 4 O at 1.94–1.99 Å
   Mn: 4 to 6 O at 1.86–2.38 Å, 0 to 2 Mn at 2.74–2.81 Å
   Cu: 4 O at 1.90–2.37 Å, 1 Cu at 2.29 Å
   O: 2 to 4 Mn at 1.86–2.38 Å, 0 to 1 Mg at 1.94–1.99 Å, 0 to 2 Cu at 1.90–2.37 Å
3) P1, 161.6 Å³ per formula unit, energy above the lowest 13.8 kcal/mol; a = 5.765 Å, b = 5.959 Å, c = 6.030 Å, α = 66.5 °, β = 61.6 °, γ = 66.8 °
   Mg: 6 O at 1.96–2.39 Å
   Mn: 5 to 6 O at 1.85–2.43 Å
   Cu: 2 to 6 O at 1.78–2.42 Å
   O: 1 to 4 Mn at 1.85–2.43 Å, 0 to 1 Mg at 1.96–2.39 Å, 0 to 2 Cu at 1.78–2.42 Å
4) P-1, 163.6 Å³ per formula unit, energy above the lowest 0.0 kcal/mol; a = 5.944 Å, b = 5.960 Å, c = 6.216 Å, α = 93.0 °, β = 115.2 °, γ = 119.4 °
   Mg: 6 O at 2.10–2.12 Å
   Mn: 6 O at 1.89–2.35 Å
   Cu: 2 O at 1.82–1.85 Å
   O: 3 Mn at 1.89–2.35 Å, 0 to 1 Mg at 2.10–2.12 Å, 0 to 1 Cu at 1.82–1.85 Å
5) C2/m, 160.3 Å³ per formula unit, energy above the lowest 27.3 kcal/mol; a = 10.682 Å, b = 5.751 Å, c = 6.577 Å, β = 127.5 °
   Mg: 6 O at 2.10–2.16 Å
   Mn: 6 O at 1.90–2.38 Å, 0 to 2 Mn at 2.78 Å
   Cu: 4 O at 1.90–1.97 Å
   O: 2 to 4 Mn at 1.90–2.38 Å, 0 to 1 Mg at 2.10–2.16 Å, 0 to 2 Cu at 1.90–1.97 Å
6) Imm2, 175.9 Å³ per formula unit, energy above the lowest 35.7 kcal/mol; a = 5.937 Å, b = 6.013 Å, c = 9.854 Å
   Mg: 4 O at 1.86–2.10 Å
   Mn: 5 to 6 O at 1.91–2.70 Å
   Cu: 2 O at 1.78–1.81 Å
   O: 0 to 1 Cu at 1.78–1.81 Å, 2 to 3 Mn at 1.91–2.70 Å, 0 to 1 Mg at 1.86–2.10 Å
7) Imm2, 177.1 Å³ per formula unit, energy above the lowest 53.2 kcal/mol; a = 5.634 Å, b = 5.925 Å, c = 10.615 Å
   Mg: 4 O at 1.89–1.99 Å
   Mn: 4 to 5 O at 1.87–2.11 Å, 0 to 1 Mn at 2.75 Å
   Cu: 4 O at 1.97–1.98 Å
   O: 1 to 3 Mn at 1.87–2.11 Å, 0 to 1 Mg at 1.89–1.99 Å, 0 to 2 Cu at 1.97–1.98 Å

* * *

Crystal structures of Li2Cu3MnO8

1) R-3m, 135.3 Å³ per formula unit, energy above the lowest 0.0 kcal/mol; a = 5.779 Å, c = 14.030 Å
   Li (0.000, 0.000, 0.126): 4 O at 1.94 Å
   Mn (0.000, 0.000, 0.500): 6 O at 1.89 Å
   Cu (0.167, 0.833, 0.333): 6 O at 1.93–1.97 Å
   O (0.000, 0.000, 0.264): 3 Cu at 1.93 Å, 1 Li at 1.94 Å
   O (0.851, 0.702, 0.417): 1 Mn at 1.89 Å, 1 Li at 1.94 Å, 2 Cu at 1.97 Å

2) P4_332, 135.2 Å³ per formula unit, energy above the lowest 0.8 kcal/mol; a = 8.148 Å
   Li (0.498, 0.498, 0.498): 4 O at 1.93 Å
   Mn (0.625, 0.375, 0.875): 6 O at 1.89 Å
   Cu (0.628, 0.622, 0.125): 6 O at 1.95–1.97 Å
   O (0.617, 0.607, 0.884): 1 Mn at 1.89 Å, 1 Li at 1.93 Å, 2 Cu at 1.96 Å
   O (0.610, 0.110, 0.390): 3 Cu at 1.95 Å, 1 Li at 1.95 Å

* * *

Relaxed crystal structures (±0.05 eV per atom)

### MgCu2Mn4O8
Space group Imm2 (No. 44), 30 atoms in the conventional cell
Cell: a = 5.634 Å, b = 5.925 Å, c = 10.615 Å
Mg ×2 at 0.5000 0.5000 0.4664
Mn ×2 at 0.5000 0.0000 0.4978
Mn ×2 at 0.5000 0.5000 0.2218
Mn ×4 at 0.2556 0.0000 0.1707
Cu ×4 at 0.0000 0.7458 0.3731
O ×4 at 0.5000 0.2066 0.1384
O ×4 at 0.7669 0.5000 0.3591
O ×4 at 0.7707 0.0000 0.3672
O ×4 at 0.0000 0.2100 0.1131
Volume 177.1 Å³ per formula unit, formation energy −25.10 eV per formula unit

---

### Mg14HfSnO16
Space group P1 (No. 1), 32 atoms in the conventional cell
Cell: a = 4.348 Å, b = 8.589 Å, c = 8.597 Å, α = 89.94 °, β = 89.39 °, γ = 89.52 °
Hf ×1 at 0.9938 0.5003 0.5005
Mg ×1 at 0.9974 0.0002 0.4969
Mg ×1 at 0.9976 0.4976 0.0003
Mg ×1 at 0.4994 0.0010 0.7406
Mg ×1 at 0.5091 0.0014 0.2563
Mg ×1 at 0.4946 0.4994 0.7561
Mg ×1 at 0.4947 0.4994 0.2450
Mg ×1 at 0.5011 0.7416 0.0014
Mg ×1 at 0.4946 0.7557 0.4992
Mg ×1 at 0.5086 0.2560 0.0018
Mg ×1 at 0.4947 0.2451 0.4992
Mg ×1 at 0.9929 0.7501 0.7498
Mg ×1 at 0.9958 0.7483 0.2497
Mg ×1 at 0.9950 0.2496 0.7483
Mg ×1 at 0.9984 0.2504 0.2502
Sn ×1 at 0.0451 0.9967 0.9957
O ×1 at 0.9789 0.7279 0.0020
O ×1 at 0.9978 0.7590 0.4995
O ×1 at 0.9996 0.2650 0.0008
O ×1 at 0.9926 0.2418 0.4981
O ×1 at 0.4916 0.7520 0.7519
O ×1 at 0.4942 0.7496 0.2494
O ×1 at 0.4934 0.2489 0.7501
O ×1 at 0.4970 0.2520 0.2519
O ×1 at 0.5935 0.0117 0.0148
O ×1 at 0.4932 0.0001 0.4978
O ×1 at 0.4936 0.4983 0.0002
O ×1 at 0.4932 0.5007 0.5009
O ×1 at 0.9758 0.0016 0.7266
O ×1 at 0.0022 0.0005 0.2642
O ×1 at 0.9985 0.4998 0.7592
O ×1 at 0.9920 0.4984 0.2420
Volume 321.0 Å³ per formula unit, formation energy −87.81 eV per formula unit

---

### CeNbO4
Space group C2/c (No. 15), 24 atoms in the conventional cell
Cell: a = 7.191 Å, b = 11.313 Å, c = 5.131 Å, β = 130.07 °
Ce ×4 at 0.5000 0.3698 0.7500
Nb ×4 at 0.0000 0.4000 0.7500
O ×8 at 0.1489 0.7054 0.1599
O ×8 at 0.7644 0.5317 0.8028
Volume 79.9 Å³ per formula unit, formation energy −20.52 eV per formula unit

---

### BeMn3
Space group P6_3/mmc (No. 194), 8 atoms in the conventional cell
Cell: a = 4.961 Å, c = 4.048 Å
Mn ×6 at 0.3421 0.1711 0.7500
Be ×2 at 0.6667 0.3333 0.2500
Volume 43.1 Å³ per formula unit, formation energy 0.13 eV per formula unit
Same arrangement of atoms: Gd3Si

---

### OsSeS3Cl4
Space group P2_1 (No. 4), 36 atoms in the conventional cell
Cell: a = 8.951 Å, b = 8.577 Å, c = 11.588 Å, β = 105.32 °
Os ×2 at 0.5452 0.8078 0.2216
Os ×2 at 0.8254 0.6701 0.2929
Se ×2 at 0.0200 0.8164 0.2128
Se ×2 at 0.5189 0.3750 0.1312
S ×2 at 0.6603 0.9574 0.7843
S ×2 at 0.6724 0.2941 0.3051
S ×2 at 0.7175 0.4974 0.3972
S ×2 at 0.7435 0.8787 0.3803
S ×2 at 0.4535 0.6301 0.3269
S ×2 at 0.6462 0.6324 0.1192
Cl ×2 at 0.5940 0.5015 0.6993
Cl ×2 at 0.6300 0.0145 0.1132
Cl ×2 at 0.6970 0.8103 0.5379
Cl ×2 at 0.9267 0.8263 0.0210
Cl ×2 at 0.9715 0.4758 0.2223
Cl ×2 at 0.0103 0.0594 0.2569
Cl ×2 at 0.0573 0.6921 0.4549
Cl ×2 at 0.3157 0.8038 0.0613
Volume 214.5 Å³ per formula unit, formation energy −3.10 eV per formula unit

---

### SbSeBr
Space group Pnma (No. 62), 12 atoms in the conventional cell
Cell: a = 8.259 Å, b = 3.978 Å, c = 10.175 Å
Sb ×4 at 0.6213 0.2500 0.1350
Se ×4 at 0.8233 0.2500 0.4527
Br ×4 at 0.5228 0.2500 0.6848
Volume 83.6 Å³ per formula unit, formation energy −1.41 eV per formula unit

---

### CsScH2P2O8
Space group P2_1/c (No. 14), 56 atoms in the conventional cell
Cell: a = 5.340 Å, b = 9.102 Å, c = 14.635 Å, β = 94.29 °
Cs ×4 at 0.2646 0.5015 0.1093
Sc ×4 at 0.2495 0.9634 0.1511
P ×4 at 0.7180 0.1539 0.0609
P ×4 at 0.2282 0.2439 0.3096
H ×4 at 0.1712 0.8043 0.3287
H ×4 at 0.2605 0.2925 0.4559
O ×4 at 0.9044 0.0450 0.1039
O ×4 at 0.7448 0.1778 0.9599
O ×4 at 0.4473 0.1170 0.0790
O ×4 at 0.2209 0.8113 0.3949
O ×4 at 0.2634 0.0943 0.2674
O ×4 at 0.4345 0.3512 0.2911
O ×4 at 0.9675 0.3051 0.2814
O ×4 at 0.2414 0.2064 0.4166
Volume 177.3 Å³ per formula unit, formation energy −36.63 eV per formula unit

---

### Pd3Se2S
Space group P4_2/mbc (No. 135), 48 atoms in the conventional cell
Cell: a = 11.349 Å, c = 6.913 Å
Pd ×8 at 0.8606 0.7237 0.0000
Pd ×8 at 0.1090 0.6090 0.2500
Pd ×8 at 0.6315 0.5442 0.0000
Se ×16 at 0.6137 0.6776 0.2765
S ×8 at 0.5953 0.0953 0.2500
Volume 111.3 Å³ per formula unit, formation energy −2.47 eV per formula unit

* * *

Crystal structures of CuMn2O4 (±7 meV/atom)

a) Cm, 73.0 Å³ per formula unit, energy above the lowest 5 meV/atom; a = 10.579 Å, b = 5.761 Å, c = 24.514 Å, β = 102.3 °
   Mn: 4 to 6 O at 1.89–2.23 Å
   Cu: 4 to 6 O at 1.92–2.30 Å
   O: 2 to 4 Mn at 1.89–2.23 Å, 0 to 2 Cu at 1.92–2.30 Å
b) Cm, 73.7 Å³ per formula unit, energy above the lowest 8 meV/atom; a = 10.674 Å, b = 5.741 Å, c = 29.009 Å, β = 95.4 °
   Mn: 4 to 6 O at 1.89–2.23 Å
   Cu: 4 to 6 O at 1.96–2.37 Å
   O: 2 to 4 Mn at 1.89–2.23 Å, 0 to 2 Cu at 1.96–2.37 Å
c) Cm, 72.7 Å³ per formula unit, energy above the lowest 2 meV/atom; a = 10.455 Å, b = 5.745 Å, c = 14.567 Å, β = 94.6 °
   Mn: 4 to 6 O at 1.89–2.23 Å
   Cu: 4 to 6 O at 1.97–2.32 Å
   O: 2 to 4 Mn at 1.89–2.23 Å, 0 to 2 Cu at 1.97–2.32 Å
d) Imma, 74.1 Å³ per formula unit, energy above the lowest 9 meV/atom; a = 5.722 Å, b = 5.736 Å, c = 9.024 Å
   Mn: 4 to 6 O at 1.91–2.03 Å
   Cu: 6 O at 1.97–2.34 Å
   O: 2 to 3 Mn at 1.91–2.03 Å, 1 to 2 Cu at 1.97–2.34 Å
e) Imma, 71.9 Å³ per formula unit, energy above the lowest 0 meV/atom; a = 5.734 Å, b = 5.765 Å, c = 8.701 Å
   Mn: 6 O at 1.92–2.18 Å
   Cu: 4 O at 1.98–2.02 Å
   O: 3 Mn at 1.92–2.18 Å, 1 Cu at 1.98–2.02 Å
f) P1, 72.5 Å³ per formula unit, energy above the lowest 2 meV/atom; a = 5.764 Å, b = 5.967 Å, c = 19.360 Å, α = 84.3 °, β = 89.8 °, γ = 61.2 °
   Mn: 4 to 6 O at 1.88–2.22 Å
   Cu: 4 to 6 O at 1.95–2.34 Å
   O: 2 to 4 Mn at 1.88–2.22 Å, 0 to 2 Cu at 1.95–2.34 Å